Crystal structure (computed, from a machine-learned potential, ±1.2 kcal/mol per atom)

Li2SnGe
Space group F-43m (No. 216), 16 atoms in the conventional cell
Cell: a = 6.810 Å
Li ×4 at 0.0000 0.0000 0.0000; neighbours 4 Sn at 2.95 Å, 4 Li at 2.95 Å
Li ×4 at 0.7500 0.7500 0.2500; neighbours 4 Li at 2.95 Å, 4 Ge at 2.95 Å
Sn ×4 at 0.7500 0.7500 0.7500; neighbours 4 Ge at 2.95 Å, 4 Li at 2.95 Å
Ge ×4 at 0.5000 0.5000 0.5000; neighbours 4 Li at 2.95 Å, 4 Sn at 2.95 Å
Volume 79.0 Å³ per formula unit, formation energy -10 kcal/mol